LaA2Si2 (I4/mmm), A = Ni, Pd and Pt (calculated, ±0.05 eV/atom)

{"compound": "LaNi2Si2", "a (Å)": "4.089", "c (Å)": "9.709", "volume per formula unit (Å³)": "81.2", "energy of formation (eV/atom)": "-0.786"}
{"compound": "LaPd2Si2", "a (Å)": "4.247", "c (Å)": "9.922", "volume per formula unit (Å³)": "89.5", "energy of formation (eV/atom)": "-0.956"}
{"compound": "LaPt2Si2", "a (Å)": "4.230", "c (Å)": "10.016", "volume per formula unit (Å³)": "89.6", "energy of formation (eV/atom)": "-1.010"}

* * *

LaX (Pm-3m), X = Zn, Cd and Hg (±0.05 eV per atom)

LaZn: a 3.742 Å; X–La distance 3.24 Å; energy of formation -0.62 eV per formula unit. LaCd: a 3.897 Å; X–La distance 3.37 Å; energy of formation -0.68 eV per formula unit. LaHg: a 3.855 Å; X–La distance 3.34 Å; energy of formation -1.22 eV per formula unit.